## Polymorphs of Mg3Zn (computed, from a machine-learned potential, ±0.6 kcal/mol)

1) Imm2, 81.2 Å³ per formula unit, energy above the lowest 1.8 kcal/mol; a = 3.147 Å, b = 9.858 Å, c = 5.234 Å
   Mg (0.000, 0.000, 0.633): 4 Zn at 2.92–3.19 Å, 8 Mg at 3.05–3.15 Å
   Mg (0.000, 0.233, 0.018): 3 Zn at 2.88–3.22 Å, 9 Mg at 3.05–3.15 Å
   Zn (0.500, 0.000, 0.164): 10 Mg at 2.88–3.22 Å
2) P6_3/mmc, 79.9 Å³ per formula unit, energy above the lowest 0.0 kcal/mol; a = 6.141 Å, c = 4.892 Å
   Mg (0.829, 0.171, 0.250): 4 Zn at 3.00–3.07 Å, 8 Mg at 3.00–3.15 Å
   Zn (0.333, 0.667, 0.250): 12 Mg at 3.00–3.07 Å
3) I4/mmm, 81.2 Å³ per formula unit, energy above the lowest 2.9 kcal/mol; a = 4.328 Å, c = 8.670 Å
   Mg (0.000, 0.000, 0.500): 4 Zn at 3.06 Å, 8 Mg at 3.06 Å
   Mg (0.000, 0.500, 0.750): 8 Mg at 3.06 Å, 4 Zn at 3.06 Å
   Zn (0.000, 0.000, 0.000): 12 Mg at 3.06 Å
4) Fm-3m, 79.9 Å³ per formula unit, energy above the lowest 4.3 kcal/mol; a = 6.838 Å
   Mg (0.000, 0.500, 0.000): 8 Mg at 2.96 Å
   Mg (0.250, 0.750, 0.750): 10 Mg at 2.96–3.42 Å, 4 Zn at 2.96 Å
   Zn (0.000, 0.000, 0.000): 8 Mg at 2.96 Å

---

## Polymorphs of Mg3Zr

A) P6_3/mmc, 86.7 Å³ per formula unit, relative energy 0.5 kcal/mol; a = 6.329 Å, c = 5.001 Å
   Mg (0.168, 0.832, 0.750): 4 Zr at 3.09–3.16 Å, 8 Mg at 3.10–3.18 Å
   Zr (0.667, 0.333, 0.750): 12 Mg at 3.09–3.16 Å
B) Fm-3m, 86.3 Å³ per formula unit, relative energy 7.3 kcal/mol; a = 7.016 Å
   Mg (0.500, 0.000, 0.000): 8 Mg at 3.04 Å, 6 Zr at 3.51 Å
   Mg (0.250, 0.250, 0.750): 10 Mg at 3.04–3.51 Å, 4 Zr at 3.04 Å
   Zr (0.000, 0.000, 0.000): 14 Mg at 3.04–3.51 Å
C) Pm-3m, 87.4 Å³ per formula unit, relative energy 0.0 kcal/mol; a = 4.437 Å
   Mg (0.000, 0.000, 0.500): 4 Zr at 3.14 Å, 8 Mg at 3.14 Å
   Zr (0.500, 0.500, 0.500): 12 Mg at 3.14 Å

---

## Polymorphs of Mg4CuO5 (±6 kJ/mol)

a) I4/mmm, 91.9 Å³ per formula unit, relative energy 12.7 kJ/mol
   Mg: 6 O at 2.01–2.11 Å
   Mg: 6 O at 2.08–2.11 Å
   Cu: 6 O at 2.04–2.11 Å
   O: 1 Cu at 2.04 Å, 5 Mg at 2.08–2.11 Å
   O: 2 Mg at 2.01 Å, 4 Cu at 2.11 Å
   O: 6 Mg at 2.08–2.11 Å
b) C2/m, 92.4 Å³ per formula unit, relative energy 0.0 kJ/mol
   Mg: 6 O at 2.03–2.21 Å
   Mg: 6 O at 2.06–2.12 Å
   Cu: 6 O at 1.98–2.33 Å
   O: 2 Cu at 1.98–2.33 Å, 4 Mg at 2.06–2.12 Å
   O: 6 Mg at 2.06–2.16 Å
   O: 4 Mg at 2.03–2.21 Å, 2 Cu at 2.07 Å

---

## Polymorphs of Mg4Ti3 (±7 meV/atom)

1) P6_3/m, 140.8 Å³ per formula unit, energy above the lowest 0 meV/atom; a = 8.160 Å, c = 4.884 Å
   Mg (0.539, 0.913, 0.250): 5 Ti at 3.00–3.29 Å, 7 Mg at 3.05–3.23 Å
   Mg (0.667, 0.333, 0.250): 9 Mg at 3.05–3.07 Å, 3 Ti at 3.24 Å
   Ti (0.785, 0.960, 0.750): 6 Ti at 2.80–2.93 Å, 6 Mg at 3.00–3.29 Å

2) P6_3/m, 137.7 Å³ per formula unit, energy above the lowest 33 meV/atom; a = 8.049 Å, c = 4.909 Å
   Mg (0.250, 0.054, 0.250): 7 Mg at 2.96–3.18 Å, 5 Ti at 2.99–3.08 Å
   Mg (0.667, 0.333, 0.250): 3 Mg at 2.96 Å, 9 Ti at 2.97–3.13 Å
   Ti (0.484, 0.108, 0.750): 4 Ti at 2.89–3.10 Å, 8 Mg at 2.97–3.13 Å